Polymorphs of Li4Cr2C4SO16 (computed, machine-learned potential, ±17 kJ/mol)

a) P1, 284.3 Å³ per formula unit, relative energy 0.0 kJ/mol; a = 9.219 Å, b = 9.341 Å, c = 15.976 Å, α = 74.6 °, β = 73.4 °, γ = 60.8 °
   Li: 4 to 6 O at 1.87–2.48 Å
   Cr: 6 O at 1.92–2.01 Å
   C: 3 O at 1.26–1.29 Å
   S: 4 O at 1.45–1.49 Å
   O: 0 to 1 S at 1.45–1.49 Å, 0 to 3 Li at 1.87–2.48 Å, 0 to 1 C at 1.26–1.29 Å, 0 to 1 Cr at 1.92–2.01 Å
b) Fddd, 282.1 Å³ per formula unit, relative energy 45.5 kJ/mol; a = 12.504 Å, b = 12.905 Å, c = 13.985 Å
   Li: 6 O at 2.07–2.48 Å
   Cr: 6 O at 1.96–1.99 Å
   C: 3 O at 1.28 Å
   S: 4 O at 1.48 Å
   O: 0 to 1 C at 1.28 Å, 0 to 1 Cr at 1.96–1.99 Å, 1 to 2 Li at 2.07–2.48 Å, 0 to 1 S at 1.48 Å

---

Polymorphs of LiCrC2O6 (±1.5 kcal/mol)

A) P2_1, 108.1 Å³ per formula unit, relative energy 26.2 kcal/mol
   Li: 4 O at 1.95–2.11 Å
   Cr: 6 O at 1.95–2.04 Å
   C: 3 O at 1.27 Å
   O: 1 C at 1.27 Å, 1 Cr at 1.95–2.04 Å, 0 to 1 Li at 1.95–2.11 Å

B) R-3, 88.5 Å³ per formula unit, relative energy 0.0 kcal/mol
   Li: 6 O at 2.14 Å
   Cr: 6 O at 1.98 Å
   C: 3 O at 1.28 Å
   O: 1 C at 1.28 Å, 1 Cr at 1.98 Å, 1 Li at 2.14 Å

---

Crystal structures (±0.7 kcal/mol per atom)

Li12Ni3CrC4P4O28
Space group Pm (No. 6), 52 atoms in the conventional cell
Cell: a = 8.359 Å, b = 6.311 Å, c = 9.757 Å, β = 95.61 °
Li ×1 at 0.8901 0.5000 0.3925; neighbours 4 O at 1.82–2.06 Å
Li ×1 at 0.8947 0.5000 0.9049; neighbours 4 O at 1.87–2.08 Å
Li ×2 at 0.7276 0.7361 0.1330; neighbours 5 O at 2.04–2.18 Å
Li ×2 at 0.7292 0.7313 0.6354; neighbours 5 O at 2.09–2.16 Å
Li ×2 at 0.2724 0.2320 0.3618; neighbours 5 O at 2.09–2.15 Å
Li ×2 at 0.2712 0.2362 0.8679; neighbours 5 O at 2.11–2.20 Å
Li ×1 at 0.1051 0.0000 0.1019; neighbours 4 O at 1.88–2.09 Å
Li ×1 at 0.1039 0.0000 0.6016; neighbours 4 O at 1.88–2.09 Å
Cr ×1 at 0.3315 0.5000 0.6023; neighbours 6 O at 1.99–2.39 Å
Ni ×1 at 0.6679 0.0000 0.3950; neighbours 6 O at 1.98–2.22 Å
Ni ×1 at 0.6682 0.0000 0.8972; neighbours 6 O at 1.99–2.22 Å
Ni ×1 at 0.3342 0.5000 0.1026; neighbours 6 O at 1.99–2.19 Å
P ×1 at 0.5883 0.5000 0.3623; neighbours 4 O at 1.52–1.54 Å
P ×1 at 0.5918 0.5000 0.8682; neighbours 4 O at 1.53 Å
P ×1 at 0.4130 0.0000 0.1350; neighbours 4 O at 1.52–1.55 Å
P ×1 at 0.4138 0.0000 0.6346; neighbours 4 O at 1.52–1.54 Å
C ×1 at 0.9574 0.0000 0.3394; neighbours 3 O at 1.28–1.29 Å
C ×1 at 0.9573 0.0000 0.8398; neighbours 3 O at 1.28–1.29 Å
C ×1 at 0.0455 0.5000 0.1597; neighbours 3 O at 1.28 Å
C ×1 at 0.0335 0.5000 0.6615; neighbours 3 O at 1.27–1.30 Å
O ×1 at 0.9282 0.0000 0.4654; neighbours 1 C at 1.28 Å, 1 Li at 1.88 Å, 1 Ni at 2.22 Å
O ×1 at 0.9014 0.5000 0.1937; neighbours 1 C at 1.28 Å, 3 Li at 1.95–2.12 Å
O ×1 at 0.9296 0.0000 0.9663; neighbours 1 C at 1.28 Å, 1 Li at 1.88 Å, 1 Ni at 2.22 Å
O ×1 at 0.8351 0.0000 0.2474; neighbours 1 C at 1.29 Å, 1 Ni at 2.10 Å, 2 Li at 2.15 Å
O ×1 at 0.8953 0.5000 0.7072; neighbours 1 C at 1.28 Å, 3 Li at 1.93–2.09 Å
O ×1 at 0.8337 0.0000 0.7490; neighbours 1 C at 1.29 Å, 1 Ni at 2.10 Å, 2 Li at 2.16 Å
O ×2 at 0.6935 0.6885 0.4148; neighbours 1 P at 1.54 Å, 1 Ni at 1.98 Å, 2 Li at 2.06–2.16 Å
O ×2 at 0.6944 0.6890 0.9249; neighbours 1 P at 1.54 Å, 1 Ni at 1.99 Å, 2 Li at 2.04–2.08 Å
O ×1 at 0.5779 0.0000 0.0827; neighbours 1 P at 1.52 Å, 1 Ni at 2.03 Å, 2 Li at 2.11 Å
O ×1 at 0.5646 0.5000 0.2034; neighbours 1 P at 1.54 Å, 1 Ni at 2.08 Å, 2 Li at 2.18 Å
O ×1 at 0.5779 0.0000 0.5807; neighbours 1 P at 1.52 Å, 1 Ni at 2.03 Å, 2 Li at 2.15 Å
O ×1 at 0.5792 0.5000 0.7102; neighbours 1 P at 1.53 Å, 2 Li at 2.10 Å, 1 Cr at 2.23 Å
O ×1 at 0.4354 0.0000 0.2943; neighbours 1 P at 1.55 Å, 1 Ni at 2.09 Å, 2 Li at 2.15 Å
O ×1 at 0.4238 0.5000 0.4162; neighbours 1 P at 1.52 Å, 1 Cr at 2.04 Å, 2 Li at 2.15 Å
O ×1 at 0.4367 0.0000 0.7934; neighbours 1 P at 1.54 Å, 1 Ni at 2.09 Å, 2 Li at 2.20 Å
O ×1 at 0.4226 0.5000 0.9146; neighbours 1 P at 1.53 Å, 1 Ni at 2.04 Å, 2 Li at 2.11 Å
O ×2 at 0.3071 0.8117 0.0826; neighbours 1 P at 1.54 Å, 1 Ni at 1.99 Å, 2 Li at 2.09–2.11 Å
O ×2 at 0.3069 0.1872 0.5811; neighbours 1 P at 1.54 Å, 1 Cr at 1.99 Å, 2 Li at 2.09–2.15 Å
O ×1 at 0.1674 0.5000 0.2522; neighbours 1 C at 1.29 Å, 1 Ni at 2.11 Å, 2 Li at 2.14 Å
O ×1 at 0.1012 0.0000 0.3036; neighbours 1 C at 1.28 Å, 3 Li at 1.97–2.09 Å
O ×1 at 0.1629 0.5000 0.7472; neighbours 1 C at 1.30 Å, 1 Cr at 2.09 Å, 2 Li at 2.18 Å
O ×1 at 0.0763 0.5000 0.0338; neighbours 1 C at 1.28 Å, 1 Li at 1.87 Å, 1 Ni at 2.19 Å
O ×1 at 0.1005 0.0000 0.8030; neighbours 1 C at 1.28 Å, 3 Li at 1.97–2.12 Å
O ×1 at 0.0497 0.5000 0.5337; neighbours 1 C at 1.27 Å, 1 Li at 1.82 Å, 1 Cr at 2.39 Å
Volume 512.3 Å³ per formula unit, formation energy −2654 kcal/mol

Li12NiCr3C4P4O28
Space group Pm (No. 6), 52 atoms in the conventional cell
Cell: a = 8.531 Å, b = 6.326 Å, c = 9.774 Å, β = 95.61 °
Li ×1 at 0.8947 0.5000 0.4095; neighbours 4 O at 1.88–2.12 Å
Li ×1 at 0.8888 0.5000 0.8954; neighbours 4 O at 1.82–2.08 Å
Li ×2 at 0.7329 0.7283 0.1434; neighbours 5 O at 2.08–2.23 Å
Li ×2 at 0.7303 0.7337 0.6396; neighbours 5 O at 2.07–2.18 Å
Li ×2 at 0.2687 0.2319 0.3632; neighbours 5 O at 2.08–2.18 Å
Li ×2 at 0.2681 0.2276 0.8585; neighbours 5 O at 2.07–2.23 Å
Li ×1 at 0.1107 0.0000 0.0980; neighbours 4 O at 1.82–2.08 Å
Li ×1 at 0.1125 0.0000 0.5977; neighbours 4 O at 1.81–2.08 Å
Cr ×1 at 0.6662 0.0000 0.4030; neighbours 6 O at 2.00–2.41 Å
Cr ×1 at 0.6667 0.0000 0.8995; neighbours 6 O at 2.00–2.41 Å
Cr ×1 at 0.3305 0.5000 0.0993; neighbours 6 O at 2.00–2.44 Å
Ni ×1 at 0.3340 0.5000 0.6003; neighbours 6 O at 1.99–2.23 Å
P ×1 at 0.5916 0.5000 0.3705; neighbours 4 O at 1.52–1.54 Å
P ×1 at 0.5873 0.5000 0.8636; neighbours 4 O at 1.51–1.54 Å
P ×1 at 0.4068 0.0000 0.1315; neighbours 4 O at 1.52–1.54 Å
P ×1 at 0.4070 0.0000 0.6328; neighbours 4 O at 1.52–1.54 Å
C ×1 at 0.9607 0.0000 0.3382; neighbours 3 O at 1.27–1.31 Å
C ×1 at 0.9617 0.0000 0.8372; neighbours 3 O at 1.27–1.30 Å
C ×1 at 0.0357 0.5000 0.1634; neighbours 3 O at 1.26–1.30 Å
C ×1 at 0.0488 0.5000 0.6614; neighbours 3 O at 1.28–1.30 Å
O ×1 at 0.9470 0.0000 0.4661; neighbours 1 C at 1.27 Å, 1 Li at 1.81 Å, 1 Cr at 2.41 Å
O ×1 at 0.9018 0.5000 0.2132; neighbours 1 C at 1.28 Å, 3 Li at 1.93–2.11 Å
O ×1 at 0.9466 0.0000 0.9648; neighbours 1 C at 1.27 Å, 1 Li at 1.82 Å, 1 Cr at 2.41 Å
O ×1 at 0.8314 0.0000 0.2546; neighbours 1 C at 1.31 Å, 1 Cr at 2.12 Å, 2 Li at 2.16 Å
O ×1 at 0.9081 0.5000 0.6982; neighbours 1 C at 1.29 Å, 3 Li at 1.95–2.16 Å
O ×1 at 0.8337 0.0000 0.7526; neighbours 1 C at 1.30 Å, 1 Cr at 2.12 Å, 2 Li at 2.16 Å
O ×2 at 0.6926 0.6877 0.4293; neighbours 1 P at 1.54 Å, 1 Cr at 2.00 Å, 2 Li at 2.07–2.12 Å
O ×2 at 0.6917 0.6872 0.9169; neighbours 1 P at 1.54 Å, 1 Cr at 2.00 Å, 2 Li at 2.08–2.22 Å
O ×1 at 0.5727 0.0000 0.0861; neighbours 1 P at 1.52 Å, 1 Cr at 2.06 Å, 2 Li at 2.23 Å
O ×1 at 0.5837 0.5000 0.2130; neighbours 1 P at 1.53 Å, 2 Li at 2.08 Å, 1 Cr at 2.33 Å
O ×1 at 0.5739 0.0000 0.5893; neighbours 1 P at 1.52 Å, 1 Cr at 2.05 Å, 2 Li at 2.18 Å
O ×1 at 0.5660 0.5000 0.7049; neighbours 1 P at 1.54 Å, 1 Ni at 2.14 Å, 2 Li at 2.18 Å
O ×1 at 0.4163 0.0000 0.2888; neighbours 1 P at 1.53 Å, 2 Li at 2.11 Å, 1 Cr at 2.31 Å
O ×1 at 0.4251 0.5000 0.4139; neighbours 1 P at 1.52 Å, 1 Ni at 2.05 Å, 2 Li at 2.18 Å
O ×1 at 0.4159 0.0000 0.7903; neighbours 1 P at 1.53 Å, 2 Li at 2.07 Å, 1 Cr at 2.30 Å
O ×1 at 0.4264 0.5000 0.9166; neighbours 1 P at 1.51 Å, 1 Cr at 2.04 Å, 2 Li at 2.23 Å
O ×2 at 0.3060 0.8123 0.0730; neighbours 1 P at 1.54 Å, 1 Cr at 2.00 Å, 2 Li at 2.08–2.10 Å
O ×2 at 0.3078 0.1890 0.5745; neighbours 1 P at 1.54 Å, 1 Ni at 1.99 Å, 2 Li at 2.08 Å
O ×1 at 0.1658 0.5000 0.2454; neighbours 1 C at 1.30 Å, 1 Cr at 2.10 Å, 2 Li at 2.18 Å
O ×1 at 0.0957 0.0000 0.2912; neighbours 1 C at 1.28 Å, 3 Li at 1.90–2.15 Å
O ×1 at 0.1709 0.5000 0.7515; neighbours 1 C at 1.30 Å, 1 Ni at 2.13 Å, 2 Li at 2.14 Å
O ×1 at 0.0462 0.5000 0.0353; neighbours 1 C at 1.26 Å, 1 Li at 1.82 Å, 1 Cr at 2.44 Å
O ×1 at 0.0975 0.0000 0.7912; neighbours 1 C at 1.28 Å, 3 Li at 1.91–2.11 Å
O ×1 at 0.0755 0.5000 0.5351; neighbours 1 C at 1.28 Å, 1 Li at 1.88 Å, 1 Ni at 2.23 Å
Volume 525.0 Å³ per formula unit, formation energy −2699 kcal/mol

Li2Cr3C6O18
Space group P-1 (No. 2), 29 atoms in the conventional cell
Cell: a = 4.571 Å, b = 5.570 Å, c = 10.693 Å, α = 89.76 °, β = 77.97 °, γ = 89.88 °
Li ×2 at 0.6666 0.8274 0.6675; neighbours 6 O at 2.14–2.17 Å
Cr ×2 at 0.1690 0.3303 0.6661; neighbours 6 O at 1.94–1.99 Å
Cr ×1 at 0.5000 0.0000 0.0000; neighbours 6 O at 1.86–1.97 Å
C ×2 at 0.0831 0.9304 0.8399; neighbours 3 O at 1.27 Å
C ×2 at 0.4036 0.6075 0.1724; neighbours 3 O at 1.26–1.30 Å
C ×2 at 0.7488 0.2629 0.5033; neighbours 3 O at 1.28 Å
O ×2 at 0.1255 0.6015 0.1793; neighbours 1 C at 1.26 Å, 1 Cr at 1.94 Å
O ×2 at 0.8086 0.1496 0.0675; neighbours 1 C at 1.27 Å, 1 Cr at 1.91 Å
O ×2 at 0.7443 0.9818 0.2598; neighbours 1 C at 1.28 Å, 1 Cr at 1.98 Å, 1 Li at 2.16 Å
O ×2 at 0.5759 0.7106 0.0749; neighbours 1 C at 1.30 Å, 1 Cr at 1.86 Å
O ×2 at 0.5238 0.5094 0.2581; neighbours 1 C at 1.28 Å, 1 Cr at 1.98 Å, 1 Li at 2.15 Å
O ×2 at 0.4668 0.2562 0.5074; neighbours 1 C at 1.28 Å, 1 Cr at 1.99 Å, 1 Li at 2.14 Å
O ×2 at 0.2005 0.0821 0.1549; neighbours 1 C at 1.29 Å, 1 Cr at 1.97 Å, 1 Li at 2.17 Å
O ×2 at 0.1447 0.8314 0.4062; neighbours 1 C at 1.28 Å, 1 Cr at 1.98 Å, 1 Li at 2.17 Å
O ×2 at 0.0751 0.6407 0.5927; neighbours 1 C at 1.28 Å, 1 Cr at 1.98 Å, 1 Li at 2.14 Å
Volume 266.3 Å³ per formula unit, formation energy −1198 kcal/mol

---

Polymorphs of Cr7C3 (±1.5 kcal/mol)

A) P6_3mc, 94.9 Å³ per formula unit, relative energy 0.5 kcal/mol
   Cr: 3 to 4 C at 1.99–2.48 Å, 11 to 12 Cr at 2.49–2.76 Å
   C: 8 Cr at 1.99–2.48 Å
B) Pnma, 95.0 Å³ per formula unit, relative energy 0.0 kcal/mol
   Cr: 3 to 4 C at 2.00–2.51 Å, 11 to 12 Cr at 2.46–2.75 Å
   C: 8 Cr at 2.00–2.51 Å